# Crystal structures (calculated, machine-learned potential, ±5 kJ/mol per atom)

Na6MgTi7P12O48
Space group P1 (No. 1), 222 atoms in the conventional cell
Cell: a = 8.544 Å, b = 14.801 Å, c = 21.647 Å, α = 89.90 °, β = 89.98 °, γ = 89.94 °
Na: neighbours 6 to 8 O at 2.24–3.04 Å
Mg: neighbours 6 O at 1.94–2.23 Å
Ti: neighbours 6 O at 1.84–2.04 Å
P: neighbours 4 O at 1.48–1.55 Å
O: neighbours 1 P at 1.48–1.55 Å, 0 to 1 Ti at 1.84–2.04 Å, 0 to 3 Na at 2.24–3.04 Å, 0 to 1 Mg at 1.94–2.23 Å
Volume 912.5 Å³ per formula unit, formation energy -20075 kJ/mol

---

TbRuB4
Space group Pbam (No. 55), 24 atoms in the conventional cell
Cell: a = 5.944 Å, b = 11.503 Å, c = 3.542 Å
Tb ×4; neighbours 14 B at 2.63–2.76 Å, 4 Ru at 2.97–3.11 Å, 5 Tb at 3.54–3.77 Å
B ×4; neighbours 3 B at 1.75–1.86 Å, 2 Ru at 2.32 Å, 4 Tb at 2.70–2.76 Å
B ×4; neighbours 3 B at 1.80–1.86 Å, 2 Ru at 2.25 Å, 4 Tb at 2.72–2.76 Å
B ×4; neighbours 3 B at 1.74–1.84 Å, 2 Ru at 2.33 Å, 4 Tb at 2.73 Å
B ×4; neighbours 3 B at 1.71–1.75 Å, 4 Ru at 2.38 Å, 2 Tb at 2.63 Å
Ru ×4; neighbours 10 B at 2.25–2.39 Å, 3 Ru at 2.69–3.54 Å, 4 Tb at 2.97–3.11 Å
Volume 60.5 Å³ per formula unit, formation energy -381 kJ/mol

---

Pr2Cr3Co14
Space group R-3m (No. 166), 57 atoms in the conventional cell
Cell: a = 8.397 Å, c = 12.160 Å
Pr ×6; neighbours 16 Co at 2.99–3.20 Å, 3 Cr at 3.30 Å, 4 Pr at 3.63–4.87 Å
Cr ×9; neighbours 10 Co at 2.38–2.57 Å, 2 Pr at 3.30 Å
Co ×18; neighbours 2 Cr at 2.38 Å, 8 Co at 2.40–2.67 Å, 2 Pr at 3.03 Å
Co ×18; neighbours 2 Cr at 2.39 Å, 7 Co at 2.52–2.58 Å, 3 Pr at 2.99–3.20 Å
Co ×6; neighbours 10 Co at 2.34–2.67 Å, 3 Cr at 2.57 Å, 1 Pr at 3.10 Å
Volume 247.5 Å³ per formula unit, formation energy 89 kJ/mol

---

Na8Mg2In2Si3S3O24
Space group P1 (No. 1), 126 atoms in the conventional cell
Cell: a = 9.018 Å, b = 9.034 Å, c = 21.825 Å, α = 88.91 °, β = 88.58 °, γ = 60.07 °
Na: neighbours 5 to 9 O at 2.22–3.04 Å
Mg: neighbours 5 to 6 O at 1.90–2.44 Å
In: neighbours 6 O at 1.99–2.45 Å
Si: neighbours 4 O at 1.59–1.67 Å
S: neighbours 4 O at 1.45–1.50 Å
O: neighbours 0 to 1 Si at 1.59–1.67 Å, 0 to 1 Mg at 1.90–2.44 Å, 0 to 4 Na at 2.22–3.04 Å, 0 to 1 S at 1.45–1.50 Å, 0 to 1 In at 1.99–2.45 Å
Volume 513.5 Å³ per formula unit, formation energy -9419 kJ/mol